Relaxed crystal structures (computed, ±0.05 eV/atom)

SmLuHg2
Space group Fm-3m (No. 225), 16 atoms in the conventional cell
Cell: a = 7.328 Å
Sm ×4 at 0.5000 0.5000 0.0000; neighbours 8 Hg at 3.17 Å, 6 Lu at 3.66 Å
Lu ×4 at 0.5000 0.5000 0.5000; neighbours 8 Hg at 3.17 Å, 6 Sm at 3.66 Å
Hg ×8 at 0.2500 0.7500 0.7500; neighbours 4 Sm at 3.17 Å, 4 Lu at 3.17 Å
Volume 98.4 Å³ per formula unit, formation energy -0.622 eV/atom

Zr2TcIr
Space group P4/mmm (No. 123), 4 atoms in the conventional cell
Cell: a = 4.582 Å, c = 3.315 Å
Zr ×2 at 0.5000 0.0000 0.5000; neighbours 4 Ir at 2.83 Å, 4 Tc at 2.83 Å, 6 Zr at 3.24–3.31 Å
Tc ×1 at 0.0000 0.0000 0.0000; neighbours 8 Zr at 2.83 Å, 4 Ir at 3.24 Å, 2 Tc at 3.31 Å
Ir ×1 at 0.5000 0.5000 0.0000; neighbours 8 Zr at 2.83 Å, 4 Tc at 3.24 Å, 2 Ir at 3.31 Å
Volume 69.6 Å³ per formula unit, formation energy -0.732 eV/atom

HClO4
Space group Pca2_1 (No. 29), 96 atoms in the conventional cell
Cell: a = 8.831 Å, b = 15.686 Å, c = 8.544 Å
H ×4 at 0.7454 0.4899 0.8720; neighbours 1 O at 0.99 Å
H ×4 at 0.0117 0.7363 0.6661; neighbours 1 O at 0.98 Å
H ×4 at 0.9858 0.7686 0.1752; neighbours 1 O at 0.98 Å
H ×4 at 0.7579 0.0000 0.1129; neighbours 1 O at 0.99 Å
Cl ×4 at 0.5432 0.5101 0.7473; neighbours 4 O at 1.40–1.59 Å
Cl ×4 at 0.2144 0.7500 0.5394; neighbours 4 O at 1.41–1.60 Å
Cl ×4 at 0.7982 0.7507 0.0282; neighbours 4 O at 1.41–1.60 Å
Cl ×4 at 0.9563 0.0103 0.2467; neighbours 4 O at 1.41–1.59 Å
O ×4 at 0.6494 0.5190 0.8969; neighbours 1 H at 0.99 Å, 1 Cl at 1.59 Å
O ×4 at 0.5101 0.4230 0.7305; neighbours 1 Cl at 1.40 Å
O ×4 at 0.6240 0.5454 0.6210; neighbours 1 Cl at 1.41 Å
O ×4 at 0.4171 0.5598 0.7941; neighbours 1 Cl at 1.42 Å
O ×4 at 0.1114 0.7608 0.6915; neighbours 1 H at 0.98 Å, 1 Cl at 1.60 Å
O ×4 at 0.2550 0.6635 0.5306; neighbours 1 Cl at 1.41 Å
O ×4 at 0.3370 0.8044 0.5763; neighbours 1 Cl at 1.41 Å
O ×4 at 0.1260 0.7789 0.4132; neighbours 1 Cl at 1.41 Å
O ×4 at 0.8854 0.7428 0.1911; neighbours 1 H at 0.98 Å, 1 Cl at 1.60 Å
O ×4 at 0.6633 0.7060 0.0621; neighbours 1 Cl at 1.41 Å
O ×4 at 0.7776 0.8383 0.0002; neighbours 1 Cl at 1.41 Å
O ×4 at 0.8893 0.7098 0.9161; neighbours 1 Cl at 1.41 Å
O ×4 at 0.8577 0.0260 0.0933; neighbours 1 H at 0.99 Å, 1 Cl at 1.59 Å
O ×4 at 0.9713 0.9216 0.2639; neighbours 1 Cl at 1.41 Å
O ×4 at 0.8787 0.0501 0.3705; neighbours 1 Cl at 1.41 Å
O ×4 at 0.0926 0.0522 0.2051; neighbours 1 Cl at 1.42 Å
Volume 74.0 Å³ per formula unit, formation energy -0.149 eV/atom

AlCrN2
Space group Pna2_1 (No. 33), 16 atoms in the conventional cell
Cell: a = 5.424 Å, b = 6.617 Å, c = 4.821 Å
Al ×4 at 0.5803 0.8746 0.9973; neighbours 4 N at 1.87–1.89 Å
Cr ×4 at 0.5736 0.3732 0.9860; neighbours 4 N at 1.96–1.99 Å
N ×4 at 0.5761 0.8865 0.3896; neighbours 2 Al at 1.87–1.89 Å, 2 Cr at 1.96 Å
N ×4 at 0.5854 0.3632 0.3971; neighbours 2 Al at 1.88 Å, 2 Cr at 1.98 Å
Volume 43.3 Å³ per formula unit, formation energy -0.791 eV/atom